Crystal structure (computed, machine-learned potential, ±5 kJ/mol per atom)

### K5Mo8H6AsO32
Space group C222_1 (No. 20), 208 atoms in the conventional cell
Cell: a = 8.287 Å, b = 22.916 Å, c = 15.014 Å
K ×4 at 0.5000 0.3868 0.2500
K ×8 at 0.9914 0.3632 0.9743
K ×8 at 0.9956 0.1216 0.0379
Mo ×8 at 0.1835 0.2644 0.1353
Mo ×8 at 0.1987 0.2639 0.3574
Mo ×8 at 0.1969 0.4909 0.1438
Mo ×8 at 0.2035 0.4895 0.3549
As ×4 at 0.0000 0.3772 0.2500
H ×4 at 0.5000 0.0638 0.2500
H ×4 at 0.0000 0.1887 0.2500
H ×8 at 0.0910 0.0864 0.2494
H ×8 at 0.0817 0.3428 0.7756
O ×8 at 0.9875 0.2440 0.0740
O ×4 at 0.0000 0.1131 0.2500
O ×4 at 0.0000 0.3678 0.7500
O ×8 at 0.2686 0.2946 0.2451
O ×8 at 0.2764 0.1981 0.1285
O ×8 at 0.2929 0.1972 0.3572
O ×8 at 0.2785 0.3089 0.0608
O ×8 at 0.3064 0.3073 0.4279
O ×8 at 0.8185 0.0111 0.2488
O ×8 at 0.3302 0.4484 0.0872
O ×8 at 0.3367 0.4442 0.4066
O ×8 at 0.1660 0.4193 0.2478
O ×8 at 0.9968 0.4593 0.1015
O ×8 at 0.7016 0.0581 0.0937
O ×8 at 0.7161 0.0551 0.4091
O ×8 at 0.9933 0.3341 0.1592
O ×4 at 0.5000 0.0203 0.2500
O ×4 at 0.0000 0.2317 0.2500
Volume 712.8 Å³ per formula unit, formation energy -9621 kJ/mol


Polymorphs of LiMoAsO6 (±6 kJ/mol)

1) Pna2_1, 101.0 Å³ per formula unit, energy above the lowest 0.0 kJ/mol; a = 9.337 Å, b = 4.883 Å, c = 8.859 Å
   Li: 6 O at 1.99–2.22 Å
   Mo: 6 O at 1.69–2.19 Å
   As: 4 O at 1.67–1.71 Å
   O: 0 to 1 As at 1.67–1.71 Å, 1 Mo at 1.69–2.19 Å, 1 Li at 1.99–2.22 Å
2) P2_1, 109.8 Å³ per formula unit, energy above the lowest 9.1 kJ/mol; a = 5.074 Å, b = 8.491 Å, c = 10.218 Å, β = 94.2 °
   Li: 5 O at 1.93–2.24 Å
   Mo: 6 O at 1.68–2.29 Å
   As: 4 O at 1.66–1.70 Å
   O: 1 Mo at 1.68–2.29 Å, 0 to 2 Li at 1.93–2.24 Å, 0 to 1 As at 1.66–1.70 Å


Polymorphs of Na2Mo2As3O16 (±7 meV/atom)

A) P-1, 333.4 Å³ per formula unit, energy above the lowest 5 meV/atom
   Na: 7 to 9 O at 2.20–2.96 Å
   Mo: 6 O at 1.68–2.35 Å
   As: 3 O at 1.75–1.85 Å
   O: 0 to 2 As at 1.75–1.85 Å, 0 to 3 Mo at 1.68–2.35 Å, 0 to 3 Na at 2.20–2.96 Å, 0 to 2 O at 1.21–1.38 Å

B) P1, 353.5 Å³ per formula unit, energy above the lowest 0 meV/atom
   Na: 6 to 8 O at 2.29–2.99 Å
   Mo: 6 O at 1.69–2.43 Å
   As: 3 O at 1.69–1.86 Å
   O: 0 to 2 As at 1.69–1.86 Å, 0 to 3 Mo at 1.69–2.43 Å, 0 to 2 Na at 2.29–2.99 Å, 0 to 1 O at 1.21–1.30 Å